## Crystal structures (calculated, ±0.03 eV/atom)

NbSe2
Space group P-3m1 (No. 164), 3 atoms in the conventional cell
Cell: a = 3.460 Å, c = 6.157 Å
Nb ×1 at 0.0000 0.0000 0.0000
Se ×2 at 0.6667 0.3333 0.7312
Volume 63.8 Å³ per formula unit, formation energy -0.933 eV/atom

NbSe2
Space group P-6m2 (No. 187), 12 atoms in the conventional cell
Cell: a = 3.446 Å, c = 24.945 Å
Nb ×1 at 0.3333 0.6667 0.0000
Nb ×1 at 0.6667 0.3333 0.5000
Nb ×2 at 0.3333 0.6667 0.2480
Se ×2 at 0.3333 0.6667 0.4333
Se ×2 at 0.6667 0.3333 0.1815
Se ×2 at 0.0000 0.0000 0.3146
Se ×2 at 0.0000 0.0000 0.0667
Volume 64.1 Å³ per formula unit, formation energy -0.952 eV/atom